# Relaxed crystal structures (computed, ±0.05 eV per atom)

### Na10Zn2Si7Ge6S5O48
Space group P1 (No. 1), 234 atoms in the conventional cell
Cell: a = 8.670 Å, b = 14.866 Å, c = 21.583 Å, α = 91.97 °, β = 91.66 °, γ = 90.70 °
Na: neighbours 6 to 9 O at 2.21–3.05 Å
Zn: neighbours 4 to 6 O at 1.86–2.22 Å
Si: neighbours 4 O at 1.57–1.70 Å
Ge: neighbours 4 to 6 O at 1.71–2.12 Å
S: neighbours 4 O at 1.42–1.57 Å
O: neighbours 0 to 1 S at 1.42–1.57 Å, 0 to 1 Ge at 1.71–2.12 Å, 0 to 3 Na at 2.21–3.05 Å, 0 to 1 Si at 1.57–1.70 Å, 0 to 1 Zn at 1.86–2.22 Å
Volume 926.2 Å³ per formula unit, formation energy -171.16 eV per formula unit

### Er2HgTl
Space group Fm-3m (No. 225), 16 atoms in the conventional cell
Cell: a = 7.362 Å
Er ×8 at 0.7500 0.7500 0.7500; neighbours 4 Tl at 3.19 Å, 4 Hg at 3.19 Å, 6 Er at 3.68 Å
Tl ×4 at 0.5000 0.0000 0.0000; neighbours 8 Er at 3.19 Å
Hg ×4 at 0.0000 0.0000 0.0000; neighbours 8 Er at 3.19 Å
Volume 99.8 Å³ per formula unit, formation energy -2.24 eV per formula unit